## Crystal structures (computed, ±5 kJ/mol per atom)

Tb14Au51
Space group P-6 (No. 174), 65 atoms in the conventional cell
Cell: a = 12.526 Å, c = 9.141 Å
Tb ×3 at 0.7981 0.8064 0.0000
Tb ×3 at 0.8651 0.5255 0.0000
Tb ×3 at 0.4457 0.0500 0.5000
Tb ×3 at 0.2176 0.2652 0.5000
Tb ×2 at 0.3333 0.6667 0.8043
Au ×6 at 0.8247 0.7823 0.6524
Au ×6 at 0.8363 0.5516 0.6511
Au ×1 at 0.0000 0.0000 0.5000
Au ×1 at 0.6667 0.3333 0.5000
Au ×6 at 0.4373 0.1062 0.8359
Au ×6 at 0.2296 0.2231 0.8361
Au ×6 at 0.5262 0.9371 0.7362
Au ×6 at 0.1442 0.4037 0.7290
Au ×2 at 0.0000 0.0000 0.8082
Au ×2 at 0.6667 0.3333 0.8072
Au ×3 at 0.3909 0.9020 0.0000
Au ×3 at 0.2736 0.4258 0.0000
Au ×3 at 0.4705 0.7800 0.5000
Volume 1241.9 Å³ per formula unit, formation energy -3805 kJ/mol
Same arrangement of atoms: Dy14Au51

TbAu
Space group Pm-3m (No. 221), 2 atoms in the conventional cell
Cell: a = 3.562 Å
Tb ×1 at 0.5000 0.5000 0.5000
Au ×1 at 0.0000 0.0000 0.0000
Volume 45.2 Å³ per formula unit, formation energy -157 kJ/mol
Same arrangement of atoms: TmTe, ScAl, NdAs, GdZn

TbAu6
Space group P4_2/ncm (No. 138), 56 atoms in the conventional cell, origin choice 2
Cell: a = 10.282 Å, c = 9.666 Å
Tb ×8 at 0.5747 0.5747 0.7871
Au ×16 at 0.1810 0.5131 0.4207
Au ×16 at 0.1236 0.8003 0.3554
Au ×8 at 0.6476 0.6476 0.3216
Au ×4 at 0.7500 0.7500 0.0678
Au ×4 at 0.5000 0.5000 0.5000
Volume 127.7 Å³ per formula unit, formation energy -274 kJ/mol
Same arrangement of atoms: HoAu6, DyAu6

Au2Te3
Space group P1 (No. 1), 60 atoms in the conventional cell
Cell: a = 10.539 Å, b = 12.034 Å, c = 13.420 Å, α = 108.47 °, β = 104.65 °, γ = 97.57 °
Te ×1 at 0.2274 0.1630 0.1054
Te ×1 at 0.1023 0.2155 0.3984
Te ×1 at 0.0938 0.0795 0.5756
Te ×1 at 0.4677 0.4042 0.2831
Te ×1 at 0.4917 0.2459 0.4549
Te ×1 at 0.2614 0.6379 0.2156
Te ×1 at 0.2490 0.5073 0.4014
Te ×1 at 0.3540 0.2999 0.7076
Te ×1 at 0.0502 0.7487 0.3269
Te ×1 at 0.1277 0.5686 0.6624
Te ×1 at 0.1548 0.3963 0.8287
Te ×1 at 0.4104 0.9473 0.2257
Te ×1 at 0.3114 0.9643 0.4804
Te ×1 at 0.3041 0.8567 0.6450
Te ×1 at 0.4215 0.6265 0.9872
Te ×1 at 0.1820 0.8571 0.8917
Te ×1 at 0.0009 0.5716 0.9260
Te ×1 at 0.5657 0.9214 0.9617
Te ×1 at 0.7894 0.8068 0.8327
Te ×1 at 0.9095 0.7673 0.5580
Te ×1 at 0.5160 0.6007 0.7185
Te ×1 at 0.5337 0.7312 0.5271
Te ×1 at 0.7388 0.3539 0.7902
Te ×1 at 0.7335 0.4862 0.6077
Te ×1 at 0.6543 0.7381 0.2841
Te ×1 at 0.9559 0.0898 0.8102
Te ×1 at 0.8864 0.3270 0.5243
Te ×1 at 0.8473 0.4712 0.3303
Te ×1 at 0.8349 0.7046 0.0477
Te ×1 at 0.5505 0.0861 0.8003
Te ×1 at 0.7047 0.0379 0.5465
Te ×1 at 0.6328 0.2454 0.1900
Te ×1 at 0.6018 0.4053 0.0327
Te ×1 at 0.8253 0.0070 0.2750
Te ×1 at 0.8490 0.1401 0.0891
Te ×1 at 0.0172 0.4093 0.0810
Au ×1 at 0.4095 0.0585 0.0386
Au ×1 at 0.2516 0.0790 0.3079
Au ×1 at 0.0489 0.3214 0.2466
Au ×1 at 0.4277 0.5082 0.1306
Au ×1 at 0.2105 0.7585 0.0681
Au ×1 at 0.3078 0.4072 0.5581
Au ×1 at 0.3708 0.1873 0.8890
Au ×1 at 0.0450 0.8903 0.1760
Au ×1 at 0.0960 0.6518 0.4896
Au ×1 at 0.1990 0.2972 0.9812
Au ×1 at 0.4703 0.8375 0.3766
Au ×1 at 0.3566 0.7378 0.8072
Au ×1 at 0.1452 0.9836 0.7405
Au ×1 at 0.7349 0.9118 0.6828
Au ×1 at 0.9488 0.6709 0.7524
Au ×1 at 0.8843 0.8997 0.4259
Au ×1 at 0.5729 0.4981 0.8725
Au ×1 at 0.7853 0.2453 0.9396
Au ×1 at 0.6827 0.5832 0.4344
Au ×1 at 0.6228 0.8234 0.1181
Au ×1 at 0.9298 0.2256 0.6799
Au ×1 at 0.8339 0.5731 0.1771
Au ×1 at 0.5242 0.1648 0.6269
Au ×1 at 0.6671 0.1459 0.3590
Volume 126.6 Å³ per formula unit, formation energy 13 kJ/mol


## Crystal structures (±0.03 eV per atom)

AuTe3
Space group P4/mmm (No. 123), 4 atoms in the conventional cell
Cell: a = 3.066 Å, c = 12.458 Å
Te ×2 at 0.0000 0.0000 0.2095
Te ×1 at 0.0000 0.0000 0.5000
Au ×1 at 0.0000 0.0000 0.0000
Volume 117.1 Å³ per formula unit, formation energy 0.33 eV per formula unit

AuTe2
Space group P2/c (No. 13), 12 atoms in the conventional cell
Cell: a = 8.774 Å, b = 4.353 Å, c = 10.116 Å, β = 125.05 °
Te ×4 at 0.6886 0.4259 0.2374
Te ×4 at 0.8120 0.9783 0.0092
Au ×2 at 0.0000 0.4921 0.2500
Au ×2 at 0.5000 0.0000 0.5000
Volume 79.1 Å³ per formula unit, formation energy -0.07 eV per formula unit